## Relaxed crystal structures (computed, from a machine-learned potential, ±1.2 kcal/mol per atom)

### TmAl
Space group Pbcm (No. 57), 16 atoms in the conventional cell
Cell: a = 5.755 Å, b = 11.224 Å, c = 5.526 Å
Tm ×4 at 0.1574 0.0169 0.2500; neighbours 8 Al at 3.00–3.33 Å, 7 Tm at 3.32–3.80 Å
Tm ×4 at 0.3939 0.3308 0.2500; neighbours 8 Al at 2.99–3.48 Å, 7 Tm at 3.30–3.80 Å
Al ×4 at 0.9267 0.2500 0.0000; neighbours 4 Al at 2.71–2.76 Å, 8 Tm at 3.16–3.48 Å
Al ×4 at 0.6546 0.0963 0.2500; neighbours 2 Al at 2.71 Å, 8 Tm at 2.99–3.25 Å
Volume 44.6 Å³ per formula unit, formation energy -22 kcal/mol

### TmAl3
Space group Pm-3m (No. 221), 4 atoms in the conventional cell
Cell: a = 4.188 Å
Tm ×1 at 0.0000 0.0000 0.0000; neighbours 12 Al at 2.96 Å, 6 Tm at 4.19 Å
Al ×3 at 0.0000 0.5000 0.5000; neighbours 8 Al at 2.96 Å, 4 Tm at 2.96 Å
Volume 73.4 Å³ per formula unit, formation energy -44 kcal/mol
Same arrangement of atoms: HfRh3, DyIn3, NpSn3, Mg3Tm

### Tm3Al
Space group P6_3/mmc (No. 194), 8 atoms in the conventional cell
Cell: a = 6.645 Å, c = 5.293 Å
Tm ×6 at 0.1718 0.3437 0.2500; neighbours 12 Tm at 3.22–4.61 Å, 4 Al at 3.23–3.32 Å
Al ×2 at 0.3333 0.6667 0.7500; neighbours 12 Tm at 3.23–3.32 Å
Volume 101.2 Å³ per formula unit, formation energy -21 kcal/mol
Same arrangement of atoms: Zr3V, Nd3Np